# Crystal structures (computed, ±0.07 eV per atom)

### Na8Ca2Nb2Si5SO24
Space group P1 (No. 1), 126 atoms in the conventional cell
Cell: a = 9.092 Å, b = 9.142 Å, c = 22.176 Å, α = 89.48 °, β = 89.95 °, γ = 60.20 °
Na: neighbours 5 to 9 O at 2.21–3.05 Å
Ca: neighbours 6 to 7 O at 2.12–2.79 Å
Nb: neighbours 6 O at 1.84–2.37 Å
Si: neighbours 4 O at 1.56–1.74 Å
S: neighbours 4 O at 1.44–1.50 Å
O: neighbours 0 to 1 Si at 1.56–1.74 Å, 0 to 2 Ca at 2.12–2.79 Å, 0 to 3 Na at 2.21–3.05 Å, 0 to 1 Nb at 1.84–2.37 Å, 0 to 1 S at 1.44–1.50 Å
Volume 533.1 Å³ per formula unit, formation energy −113.84 eV per formula unit

### WGeO4
Space group P2_1/c (No. 14), 48 atoms in the conventional cell
Cell: a = 7.480 Å, b = 7.052 Å, c = 14.193 Å, β = 120.25 °
Ge ×4; neighbours 2 O at 1.93–1.98 Å
Ge ×4; neighbours 3 O at 1.93–1.99 Å
W ×4; neighbours 6 O at 1.76–2.13 Å
W ×4; neighbours 6 O at 1.73–2.20 Å
O ×4; neighbours 2 W at 1.76–2.20 Å
O ×4; neighbours 1 Ge at 1.93 Å, 2 W at 1.98–2.13 Å
O ×4; neighbours 2 W at 1.86–2.06 Å
O ×4; neighbours 1 Ge at 1.99 Å, 2 W at 2.05–2.10 Å
O ×4; neighbours 1 W at 1.84 Å, 1 Ge at 1.98 Å
O ×4; neighbours 1 W at 1.73 Å
O ×4; neighbours 1 W at 1.82 Å, 1 Ge at 1.93 Å
O ×4; neighbours 1 W at 1.80 Å, 1 Ge at 1.98 Å
Volume 80.8 Å³ per formula unit, formation energy −11.08 eV per formula unit

### PrIr2
Space group Fd-3m (No. 227), 24 atoms in the conventional cell
Cell: a = 7.604 Å
Pr ×8; neighbours 12 Ir at 3.15 Å, 4 Pr at 3.29 Å
Ir ×16; neighbours 6 Ir at 2.69 Å, 6 Pr at 3.15 Å
Volume 55.0 Å³ per formula unit, formation energy −2.17 eV per formula unit
Same arrangement of atoms: NpOs2, PuNi2, SmRh2, NbCr2

### MgFe8O14F2
Space group P1 (No. 1), 25 atoms in the conventional cell
Cell: a = 4.827 Å, b = 4.924 Å, c = 11.300 Å, α = 89.56 °, β = 87.93 °, γ = 81.28 °
Mg ×1; neighbours 5 O at 1.97–2.10 Å, 1 F at 2.01 Å
Fe ×1; neighbours 4 O at 1.90–1.96 Å, 1 F at 2.03 Å
Fe ×1; neighbours 5 O at 1.82–2.00 Å
Fe ×1; neighbours 5 O at 1.88–2.06 Å
Fe ×1; neighbours 5 O at 1.83–2.14 Å
Fe ×1; neighbours 6 O at 1.72–1.97 Å
Fe ×1; neighbours 5 O at 1.91–2.05 Å, 1 F at 1.94 Å
Fe ×1; neighbours 5 O at 1.73–1.99 Å, 1 F at 2.07 Å
Fe ×1; neighbours 5 O at 1.91–2.03 Å, 1 F at 2.05 Å
O ×1; neighbours 3 Fe at 1.89–1.97 Å
O ×1; neighbours 3 Fe at 1.87–2.04 Å, 1 Mg at 2.07 Å
O ×1; neighbours 3 Fe at 1.91–1.99 Å, 1 Mg at 2.06 Å
O ×1; neighbours 3 Fe at 1.83–1.98 Å
O ×1; neighbours 3 Fe at 1.86–1.93 Å
O ×1; neighbours 2 Fe at 1.72–1.91 Å
O ×1; neighbours 3 Fe at 1.88–1.94 Å
O ×1; neighbours 3 Fe at 1.91–2.06 Å, 1 Mg at 1.97 Å
O ×1; neighbours 2 Fe at 1.73–1.89 Å
O ×1; neighbours 3 Fe at 1.80–2.03 Å
O ×1; neighbours 3 Fe at 1.83–2.05 Å, 1 Mg at 2.00 Å
O ×1; neighbours 3 Fe at 1.87–1.96 Å
O ×1; neighbours 3 Fe at 1.82–2.00 Å
O ×1; neighbours 3 Fe at 1.97–2.14 Å, 1 Mg at 2.10 Å
F ×1; neighbours 2 Fe at 1.94–2.05 Å
F ×1; neighbours 1 Mg at 2.01 Å, 2 Fe at 2.03–2.07 Å
Volume 265.3 Å³ per formula unit, formation energy −40.11 eV per formula unit

### La2TaCl3O4
Space group Pmmn (No. 59), 60 atoms in the conventional cell
Cell: a = 3.958 Å, b = 15.508 Å, c = 17.878 Å
La ×4; neighbours 6 O at 2.41–3.41 Å, 5 Cl at 3.06–3.82 Å
La ×4; neighbours 3 O at 2.28–2.90 Å, 7 Cl at 2.95–3.18 Å
La ×2; neighbours 6 O at 2.42–3.31 Å, 5 Cl at 3.02–3.20 Å
La ×2; neighbours 3 O at 2.30–2.96 Å, 7 Cl at 2.97–3.45 Å
Ta ×2; neighbours 5 O at 1.86–1.98 Å
Ta ×4; neighbours 5 O at 1.85–1.98 Å
Cl ×4; neighbours 4 La at 3.03–3.20 Å
Cl ×2; neighbours 5 La at 3.18–3.45 Å
Cl ×2; neighbours 4 La at 2.95–3.08 Å
Cl ×4; neighbours 4 La at 2.97–3.82 Å
Cl ×2; neighbours 3 La at 3.02–3.12 Å
Cl ×4; neighbours 4 La at 3.06–3.36 Å
O ×4; neighbours 1 Ta at 1.85 Å, 2 La at 2.42 Å
O ×2; neighbours 2 Ta at 1.98 Å, 3 La at 2.96–3.31 Å
O ×4; neighbours 1 Ta at 1.85 Å, 2 La at 2.46 Å
O ×4; neighbours 2 Ta at 1.98 Å, 3 La at 2.90–3.41 Å
O ×4; neighbours 1 Ta at 1.93 Å, 2 La at 2.28 Å
O ×2; neighbours 1 Ta at 1.91 Å, 2 La at 2.30 Å
O ×4; neighbours 1 Ta at 1.86 Å, 2 La at 2.41 Å
Volume 182.9 Å³ per formula unit, formation energy −32.26 eV per formula unit

### LuUB8
Space group Cmmm (No. 65), 40 atoms in the conventional cell
Cell: a = 9.866 Å, b = 10.026 Å, c = 3.969 Å
Lu ×4; neighbours 18 B at 2.68–3.06 Å, 4 U at 3.59–3.68 Å, 3 Lu at 3.65–3.97 Å
U ×4; neighbours 18 B at 2.70–2.98 Å, 4 Lu at 3.59–3.68 Å, 3 U at 3.68–3.97 Å
B ×8; neighbours 5 B at 1.69–1.82 Å, 2 Lu at 2.70 Å, 2 U at 2.77 Å
B ×8; neighbours 5 B at 1.69–1.82 Å, 2 U at 2.72 Å, 2 Lu at 2.79 Å
B ×8; neighbours 5 B at 1.59–1.75 Å, 2 Lu at 2.68 Å, 2 U at 2.70 Å
B ×4; neighbours 3 B at 1.69–1.72 Å, 4 U at 2.84 Å, 2 Lu at 3.06 Å
B ×4; neighbours 3 B at 1.69–1.74 Å, 4 Lu at 2.83 Å, 2 U at 2.98 Å
Volume 98.2 Å³ per formula unit, formation energy −5.59 eV per formula unit